## Crystal structures (calculated, machine-learned potential, ±0.05 eV/atom)

Mg6ZrW
Space group Amm2 (No. 38), 16 atoms in the conventional cell
Cell: a = 5.019 Å, b = 5.840 Å, c = 11.203 Å
Mg ×4 at 0.0000 0.2500 0.4244; neighbours 8 Mg at 2.92–3.17 Å, 2 W at 3.13–3.19 Å, 2 Zr at 3.15 Å
Mg ×4 at 0.5000 0.7419 0.0846; neighbours 8 Mg at 2.83–3.42 Å, 2 W at 3.04 Å, 2 Zr at 3.09 Å
Mg ×2 at 0.5000 0.0000 0.3259; neighbours 10 Mg at 2.92–3.22 Å, 2 Zr at 3.03 Å
Mg ×2 at 0.5000 0.5000 0.3108; neighbours 10 Mg at 2.90–3.42 Å, 2 W at 2.95 Å
Zr ×2 at 0.0000 0.0000 0.1740; neighbours 2 W at 2.92 Å, 10 Mg at 3.03–3.16 Å
W ×2 at 0.0000 0.5000 0.1716; neighbours 2 Zr at 2.92 Å, 10 Mg at 2.95–3.19 Å
Volume 164.2 Å³ per formula unit, formation energy 0.325 eV/atom

Sb2O7
Space group C2 (No. 5), 36 atoms in the conventional cell
Cell: a = 12.154 Å, b = 7.168 Å, c = 6.797 Å, β = 114.00 °
Sb ×4 at 0.7655 0.7500 0.5428; neighbours 5 O at 1.89–1.95 Å
Sb ×2 at 0.0000 0.0125 0.5000; neighbours 6 O at 1.94–2.01 Å
Sb ×2 at 0.0000 0.8662 0.0000; neighbours 4 O at 1.85–1.88 Å
O ×4 at 0.4646 0.5194 0.1848; neighbours 2 Sb at 1.85–2.01 Å
O ×4 at 0.7572 0.5113 0.4082; neighbours 2 Sb at 1.92–1.94 Å
O ×4 at 0.1260 0.7034 0.1588; neighbours 2 Sb at 1.88–1.95 Å
O ×4 at 0.1143 0.2151 0.5553; neighbours 2 Sb at 1.89–1.94 Å
O ×4 at 0.1321 0.3204 0.1025; neighbours 1 O at 1.20 Å
O ×4 at 0.1197 0.8141 0.5706; neighbours 2 Sb at 1.91–1.95 Å
O ×4 at 0.8222 0.3711 0.0147; neighbours 1 O at 1.20 Å
Volume 135.2 Å³ per formula unit, formation energy -1.020 eV/atom

RbPNO2
Space group R-3 (No. 148), 90 atoms in the conventional cell
Cell: a = 12.916 Å, c = 11.042 Å
Rb ×18 at 0.2776 0.3644 0.5799; neighbours 7 O at 2.89–3.43 Å, 2 N at 3.01–3.14 Å
P ×18 at 0.8720 0.0122 0.2787; neighbours 2 O at 1.49 Å, 2 N at 1.67 Å
N ×18 at 0.1285 0.1172 0.7109; neighbours 2 P at 1.67 Å, 2 Rb at 3.01–3.14 Å
O ×18 at 0.0203 0.2178 0.6180; neighbours 1 P at 1.49 Å, 3 Rb at 2.89–2.95 Å
O ×18 at 0.5007 0.6495 0.5144; neighbours 1 P at 1.50 Å, 4 Rb at 2.96–3.43 Å
Volume 88.6 Å³ per formula unit, formation energy -1.538 eV/atom

Li5Mn3O8
Space group P-1 (No. 2), 32 atoms in the conventional cell
Cell: a = 4.892 Å, b = 5.793 Å, c = 9.596 Å, α = 88.71 °, β = 79.67 °, γ = 89.11 °
Li ×1 at 0.0000 0.5000 0.5000; neighbours 6 O at 1.97–2.19 Å
Li ×1 at 0.5000 0.5000 0.0000; neighbours 6 O at 1.95–2.27 Å
Li ×1 at 0.0000 0.0000 0.5000; neighbours 6 O at 2.03–2.12 Å
Li ×1 at 0.5000 0.0000 0.0000; neighbours 6 O at 2.02–2.11 Å
Li ×2 at 0.2491 0.4974 0.7518; neighbours 6 O at 2.02–2.09 Å
Li ×2 at 0.4929 0.2608 0.4983; neighbours 6 O at 2.02–2.20 Å
Li ×2 at 0.0086 0.2680 0.9988; neighbours 6 O at 1.97–2.28 Å
Mn ×2 at 0.7482 0.0065 0.2521; neighbours 6 O at 1.88–1.92 Å
Mn ×2 at 0.7506 0.7387 0.7513; neighbours 6 O at 1.84–1.99 Å
Mn ×2 at 0.7522 0.2518 0.7497; neighbours 6 O at 1.91–2.16 Å
O ×2 at 0.6477 0.5069 0.6364; neighbours 2 Mn at 1.89–1.93 Å, 4 Li at 1.97–2.20 Å
O ×2 at 0.1412 0.4819 0.1276; neighbours 2 Mn at 1.84–2.09 Å, 4 Li at 1.95–2.08 Å
O ×2 at 0.6065 0.9772 0.6341; neighbours 3 Mn at 1.88–2.16 Å, 3 Li at 2.02–2.20 Å
O ×2 at 0.1165 0.0094 0.1413; neighbours 3 Mn at 1.92–1.99 Å, 3 Li at 2.11–2.28 Å
O ×2 at 0.1109 0.7635 0.6393; neighbours 2 Mn at 1.90–1.92 Å, 4 Li at 2.03–2.19 Å
O ×2 at 0.6163 0.7755 0.1425; neighbours 2 Mn at 1.91 Å, 4 Li at 2.02–2.27 Å
O ×2 at 0.1155 0.2315 0.6374; neighbours 2 Mn at 1.91 Å, 4 Li at 2.06–2.15 Å
O ×2 at 0.6114 0.2384 0.1377; neighbours 2 Mn at 1.90 Å, 4 Li at 2.07–2.16 Å
Volume 133.7 Å³ per formula unit, formation energy -2.185 eV/atom

CoH6N2Cl2
Space group C2/m (No. 12), 22 atoms in the conventional cell
Cell: a = 7.990 Å, b = 7.960 Å, c = 3.693 Å, β = 91.31 °
Co ×2 at 0.5000 0.0000 0.0000; neighbours 2 N at 2.09 Å, 4 Cl at 2.51 Å
H ×8 at 0.3101 0.6032 0.1386; neighbours 1 N at 1.02 Å
H ×4 at 0.3110 0.5000 0.7602; neighbours 1 N at 1.01 Å
N ×4 at 0.7387 0.5000 0.9893; neighbours 3 H at 1.01 Å, 1 Co at 2.09 Å
Cl ×4 at 0.5000 0.7863 0.5000; neighbours 2 Co at 2.51 Å
Volume 117.4 Å³ per formula unit, formation energy -0.622 eV/atom

HoAu
Space group Cmcm (No. 63), 8 atoms in the conventional cell
Cell: a = 3.661 Å, b = 10.847 Å, c = 4.586 Å
Ho ×4 at 0.0000 0.6405 0.7500; neighbours 7 Au at 2.97–3.06 Å, 10 Ho at 3.66–4.59 Å
Au ×4 at 0.0000 0.9143 0.7500; neighbours 2 Au at 2.95 Å, 7 Ho at 2.97–3.06 Å
Volume 45.5 Å³ per formula unit, formation energy -0.866 eV/atom

LiHf2Tc
Space group Fm-3m (No. 225), 16 atoms in the conventional cell
Cell: a = 6.517 Å
Li ×4 at 0.5000 0.5000 0.5000; neighbours 8 Hf at 2.82 Å, 6 Tc at 3.26 Å
Hf ×8 at 0.7500 0.2500 0.7500; neighbours 4 Tc at 2.82 Å, 4 Li at 2.82 Å, 6 Hf at 3.26 Å
Tc ×4 at 0.0000 0.0000 0.0000; neighbours 8 Hf at 2.82 Å, 6 Li at 3.26 Å
Volume 69.2 Å³ per formula unit, formation energy -0.190 eV/atom

AgO2F
Space group P-1 (No. 2), 8 atoms in the conventional cell
Cell: a = 4.418 Å, b = 4.763 Å, c = 7.741 Å, α = 89.98 °, β = 74.20 °, γ = 89.26 °
Ag ×2 at 0.2303 0.7496 0.5398; neighbours 4 F at 2.21–2.50 Å
O ×2 at 0.2128 0.2959 0.8564; neighbours 1 O at 1.21 Å
O ×2 at 0.9606 0.2055 0.8527; neighbours 1 O at 1.21 Å
F ×2 at 0.2801 0.2492 0.4391; neighbours 4 Ag at 2.21–2.50 Å
Volume 78.4 Å³ per formula unit, formation energy -0.462 eV/atom